Relaxed crystal structures (computed, ±3 kJ/mol per atom)

Li5Mn8Ti2O20
Space group C2/m (No. 12), 140 atoms in the conventional cell
Cell: a = 10.404 Å, b = 5.697 Å, c = 24.339 Å, β = 101.44 °
Li ×4 at 0.5179 0.0000 0.0753; neighbours 4 O at 1.92–1.97 Å
Li ×4 at 0.3718 0.5000 0.1258; neighbours 4 O at 1.98–2.05 Å
Li ×4 at 0.5624 0.5000 0.7254; neighbours 4 O at 2.00–2.02 Å
Li ×4 at 0.2226 0.5000 0.6750; neighbours 4 O at 1.93–1.94 Å
Li ×4 at 0.1795 0.5000 0.5224; neighbours 4 O at 1.94–2.03 Å
Ti ×4 at 0.6898 0.5000 0.0984; neighbours 6 O at 1.87–2.03 Å, 1 Mn at 2.79 Å
Ti ×4 at 0.2022 0.0000 0.5995; neighbours 6 O at 1.92–2.03 Å, 2 Mn at 2.82–2.88 Å
Mn ×2 at 0.5000 0.5000 0.0000; neighbours 6 O at 1.92–2.14 Å, 2 Ti at 2.79 Å
Mn ×4 at 0.2500 0.2500 0.0000; neighbours 6 O at 1.90–2.20 Å
Mn ×4 at 0.5944 0.0000 0.8000; neighbours 6 O at 1.94–2.17 Å
Mn ×4 at 0.3923 0.0000 0.6999; neighbours 6 O at 1.90–2.16 Å, 1 Ti at 2.82 Å
Mn ×8 at 0.3426 0.7523 0.7996; neighbours 6 O at 1.88–1.94 Å
Mn ×8 at 0.4539 0.7521 0.6002; neighbours 6 O at 1.91–2.17 Å
Mn ×2 at 0.5000 0.5000 0.5000; neighbours 6 O at 1.90–1.93 Å, 2 Ti at 2.88 Å
O ×8 at 0.4031 0.7253 0.9494; neighbours 1 Ti at 1.87 Å, 1 Li at 1.92 Å, 2 Mn at 1.92–2.20 Å
O ×4 at 0.4291 0.5000 0.8461; neighbours 2 Mn at 1.94 Å, 1 Ti at 2.00 Å, 1 Li at 2.05 Å
O ×4 at 0.6611 0.5000 0.9570; neighbours 3 Mn at 1.90–2.14 Å, 1 Li at 1.98 Å
O ×4 at 0.3259 0.0000 0.0521; neighbours 2 Mn at 1.97 Å, 1 Li at 1.97 Å, 1 Ti at 1.98 Å
O ×4 at 0.4311 0.0000 0.8434; neighbours 3 Mn at 1.89–2.17 Å, 1 Li at 1.94 Å
O ×8 at 0.4784 0.2267 0.7558; neighbours 3 Mn at 1.93–1.96 Å, 1 Li at 2.00 Å
O ×8 at 0.2098 0.2731 0.8444; neighbours 2 Mn at 1.93 Å, 1 Li at 1.98 Å, 1 Ti at 2.03 Å
O ×4 at 0.2566 0.5000 0.7565; neighbours 3 Mn at 1.90–2.16 Å, 1 Li at 1.94 Å
O ×4 at 0.5340 0.0000 0.6475; neighbours 3 Mn at 1.91–2.13 Å, 1 Li at 1.94 Å
O ×4 at 0.5530 0.5000 0.6417; neighbours 2 Mn at 1.93 Å, 1 Li at 2.02 Å, 1 Ti at 2.03 Å
O ×4 at 0.2556 0.0000 0.7563; neighbours 3 Mn at 1.88–2.16 Å, 1 Li at 2.00 Å
O ×8 at 0.0989 0.2235 0.5487; neighbours 2 Mn at 1.90–2.15 Å, 1 Ti at 1.94 Å, 1 Li at 1.95 Å
O ×8 at 0.3015 0.7736 0.6490; neighbours 2 Mn at 1.90–2.17 Å, 1 Ti at 1.92 Å, 1 Li at 1.93 Å
O ×4 at 0.6229 0.5000 0.4500; neighbours 3 Mn at 1.93–1.95 Å, 1 Li at 2.03 Å
O ×4 at 0.3512 0.0000 0.5590; neighbours 2 Mn at 1.93 Å, 1 Li at 1.94 Å, 1 Ti at 2.00 Å
Volume 353.5 Å³ per formula unit, formation energy -7790 kJ/mol

LiMn3Ti2O10
Space group P1 (No. 1), 16 atoms in the conventional cell
Cell: a = 4.926 Å, b = 4.969 Å, c = 7.794 Å, α = 73.61 °, β = 72.71 °, γ = 82.98 °
Li ×1 at 0.5267 0.6033 0.5565; neighbours 4 O at 1.95–2.13 Å
Ti ×1 at 0.1218 0.9719 0.3124; neighbours 6 O at 1.83–2.20 Å, 1 Ti at 2.71 Å, 1 Mn at 2.89 Å
Ti ×1 at 0.9110 0.0221 0.6660; neighbours 6 O at 1.79–2.17 Å, 1 Ti at 2.71 Å, 1 Mn at 2.88 Å
Mn ×1 at 0.0168 0.4915 0.9876; neighbours 6 O at 1.88–2.23 Å
Mn ×1 at 0.7088 0.9940 0.0924; neighbours 6 O at 1.81–2.01 Å, 1 Mn at 2.81 Å, 1 Ti at 2.89 Å
Mn ×1 at 0.3275 0.9867 0.8887; neighbours 6 O at 1.81–2.00 Å, 1 Mn at 2.81 Å, 1 Ti at 2.88 Å
O ×1 at 0.0511 0.7681 0.1142; neighbours 3 Mn at 1.93–2.00 Å, 1 Ti at 2.20 Å
O ×1 at 0.3768 0.1964 0.0471; neighbours 3 Mn at 1.88–2.23 Å, 1 Ti at 2.14 Å
O ×1 at 0.1342 0.2152 0.4499; neighbours 2 Ti at 1.79–1.84 Å
O ×1 at 0.2201 0.7554 0.7686; neighbours 2 Mn at 1.88–1.92 Å, 1 Ti at 2.08 Å, 1 Li at 2.13 Å
O ×1 at 0.4769 0.7916 0.3051; neighbours 1 Mn at 1.81 Å, 1 Ti at 1.86 Å, 1 Li at 1.99 Å
O ×1 at 0.5566 0.2055 0.6820; neighbours 1 Mn at 1.81 Å, 1 Ti at 1.85 Å, 1 Li at 1.95 Å
O ×1 at 0.8243 0.2276 0.2022; neighbours 2 Mn at 1.85–1.88 Å, 1 Ti at 2.04 Å
O ×1 at 0.8866 0.7731 0.5300; neighbours 2 Ti at 1.83–1.88 Å, 1 Li at 1.99 Å
O ×1 at 0.6579 0.7828 0.9320; neighbours 3 Mn at 1.88–2.21 Å, 1 Ti at 2.17 Å
O ×1 at 0.9856 0.2118 0.8627; neighbours 3 Mn at 1.93–2.01 Å, 1 Ti at 2.15 Å
Volume 174.6 Å³ per formula unit, formation energy -3720 kJ/mol

Li2Mn3Ti2O10
Space group P-1 (No. 2), 34 atoms in the conventional cell
Cell: a = 6.519 Å, b = 7.579 Å, c = 8.068 Å, α = 79.16 °, β = 66.55 °, γ = 89.02 °
Li ×2 at 0.8219 0.3567 0.6090; neighbours 5 O at 1.98–2.11 Å
Li ×2 at 0.3277 0.8288 0.5842; neighbours 5 O at 2.01–2.21 Å
Ti ×2 at 0.2749 0.2715 0.3113; neighbours 6 O at 1.85–2.13 Å, 1 Ti at 2.79 Å, 1 Mn at 2.90 Å
Ti ×2 at 0.7630 0.7865 0.3254; neighbours 6 O at 1.77–2.18 Å, 1 Ti at 2.79 Å
Mn ×2 at 0.2491 0.7499 0.0066; neighbours 6 O at 1.90–2.21 Å
Mn ×2 at 0.1125 0.0942 0.0947; neighbours 6 O at 1.83–2.02 Å, 1 Ti at 2.90 Å
Mn ×2 at 0.3962 0.4071 0.8838; neighbours 6 O at 1.91–2.37 Å
O ×2 at 0.8099 0.0238 0.1257; neighbours 3 Mn at 1.96–2.02 Å, 1 Ti at 2.11 Å
O ×2 at 0.3052 0.5342 0.1493; neighbours 3 Mn at 1.91–2.37 Å, 1 Li at 2.11 Å, 1 Ti at 2.13 Å
O ×2 at 0.3946 0.1867 0.0566; neighbours 3 Mn at 1.87–2.21 Å, 1 Ti at 2.11 Å
O ×2 at 0.8917 0.6909 0.0767; neighbours 3 Mn at 1.91–2.20 Å, 1 Ti at 2.11 Å
O ×2 at 0.3217 0.0895 0.4776; neighbours 2 Ti at 1.85–1.89 Å, 2 Li at 2.01–2.21 Å
O ×2 at 0.8355 0.6115 0.4893; neighbours 2 Ti at 1.87–1.88 Å, 2 Li at 1.98–2.05 Å
O ×2 at 0.8802 0.1387 0.7860; neighbours 2 Mn at 1.85–1.90 Å, 1 Li at 2.11 Å, 1 Ti at 2.18 Å
O ×2 at 0.3879 0.6559 0.7884; neighbours 2 Mn at 1.90 Å, 1 Ti at 2.06 Å, 1 Li at 2.07 Å
O ×2 at 0.0115 0.1968 0.2990; neighbours 1 Mn at 1.83 Å, 1 Ti at 1.86 Å, 1 Li at 2.03 Å
O ×2 at 0.4936 0.7133 0.3530; neighbours 1 Ti at 1.77 Å, 2 Li at 2.02–2.10 Å, 1 Mn at 2.13 Å
Volume 179.2 Å³ per formula unit, formation energy -4057 kJ/mol

Li10Mn5Ti3O16
Space group P1 (No. 1), 34 atoms in the conventional cell
Cell: a = 5.946 Å, b = 6.111 Å, c = 9.954 Å, α = 88.75 °, β = 89.95 °, γ = 60.99 °
Li ×1 at 0.8095 0.3659 0.5611; neighbours 6 O at 1.91–2.33 Å
Li ×1 at 0.8484 0.7327 0.5437; neighbours 4 O at 1.95–2.39 Å
Li ×1 at 0.6733 0.6444 0.7751; neighbours 6 O at 2.05–2.25 Å
Li ×1 at 0.6303 0.1842 0.0767; neighbours 5 O at 1.88–2.43 Å
Li ×1 at 0.4056 0.7341 0.5435; neighbours 4 O at 1.96–2.33 Å
Li ×1 at 0.3393 0.3070 0.2688; neighbours 5 O at 1.97–2.17 Å
Li ×1 at 0.1744 0.1839 0.0737; neighbours 5 O at 1.89–2.48 Å
Li ×1 at 0.2185 0.5510 0.0574; neighbours 3 O at 1.91–2.14 Å
Li ×1 at 0.0087 0.9665 0.9898; neighbours 4 O at 1.84–1.91 Å
Li ×1 at 0.9909 0.0045 0.4881; neighbours 4 O at 1.80–1.87 Å
Ti ×1 at 0.8232 0.3419 0.2900; neighbours 6 O at 1.94–2.04 Å
Ti ×1 at 0.6747 0.1580 0.7910; neighbours 6 O at 1.87–2.15 Å
Ti ×1 at 0.1878 0.1401 0.7819; neighbours 6 O at 1.89–2.14 Å
Mn ×1 at 0.6456 0.6956 0.0353; neighbours 6 O at 2.09–2.63 Å
Mn ×1 at 0.3326 0.3227 0.5197; neighbours 6 O at 2.11–2.28 Å
Mn ×1 at 0.8327 0.8292 0.2856; neighbours 6 O at 2.13–2.24 Å
Mn ×1 at 0.3247 0.8289 0.2853; neighbours 6 O at 2.13–2.24 Å
Mn ×1 at 0.1654 0.6477 0.7808; neighbours 6 O at 2.11–2.21 Å
O ×1 at 0.9722 0.0423 0.1690; neighbours 3 Li at 1.84–2.02 Å, 1 Ti at 2.03 Å, 2 Mn at 2.17 Å
O ×1 at 0.8438 0.2837 0.8969; neighbours 2 Ti at 1.87–2.14 Å, 4 Li at 1.91–2.48 Å, 1 Mn at 2.63 Å
O ×1 at 0.9850 0.4938 0.1660; neighbours 3 Li at 1.92–2.10 Å, 1 Ti at 2.03 Å, 2 Mn at 2.18–2.19 Å
O ×1 at 0.6770 0.6327 0.4091; neighbours 3 Li at 1.96–2.05 Å, 1 Ti at 1.98 Å, 2 Mn at 2.20 Å
O ×1 at 0.5081 0.4939 0.1663; neighbours 3 Li at 1.91–2.10 Å, 1 Ti at 2.04 Å, 2 Mn at 2.17–2.19 Å
O ×1 at 0.8217 0.8441 0.8974; neighbours 2 Li at 1.87–2.20 Å, 1 Ti at 1.96 Å, 2 Mn at 2.15 Å
O ×1 at 0.4938 0.9989 0.1634; neighbours 3 Li at 1.88–1.97 Å, 3 Mn at 2.09–2.13 Å
O ×1 at 0.6720 0.1834 0.4011; neighbours 3 Li at 1.87–2.33 Å, 1 Ti at 1.94 Å, 2 Mn at 2.14–2.24 Å
O ×1 at 0.3159 0.8440 0.8982; neighbours 2 Li at 1.85–2.25 Å, 1 Ti at 1.94 Å, 2 Mn at 2.17 Å
O ×1 at 0.4851 0.0014 0.6744; neighbours 2 Ti at 1.89–2.15 Å, 3 Li at 2.13–2.39 Å, 1 Mn at 2.28 Å
O ×1 at 0.1311 0.1841 0.4008; neighbours 3 Li at 1.87–2.33 Å, 1 Ti at 1.94 Å, 2 Mn at 2.14–2.24 Å
O ×1 at 0.5156 0.4553 0.6734; neighbours 3 Li at 1.92–2.08 Å, 1 Ti at 1.95 Å, 2 Mn at 2.13–2.26 Å
O ×1 at 0.3436 0.2921 0.8972; neighbours 2 Ti at 1.98–2.03 Å, 3 Li at 2.14–2.32 Å, 1 Mn at 2.20 Å
O ×1 at 0.0123 0.4543 0.6739; neighbours 3 Li at 1.91–2.05 Å, 1 Ti at 1.98 Å, 2 Mn at 2.11–2.28 Å
O ×1 at 0.1498 0.6872 0.4325; neighbours 3 Li at 1.80–2.01 Å, 3 Mn at 2.11–2.19 Å
O ×1 at 0.9823 0.0168 0.6760; neighbours 2 Li at 1.87–2.16 Å, 2 Ti at 1.98–2.03 Å, 1 Mn at 2.21 Å
Volume 316.2 Å³ per formula unit, formation energy -7923 kJ/mol

Li7Mn12Ti5O32
Space group P1 (No. 1), 56 atoms in the conventional cell
Cell: a = 5.820 Å, b = 5.946 Å, c = 19.445 Å, α = 82.98 °, β = 89.35 °, γ = 60.83 °
Li ×1 at 0.3379 0.8259 0.0298; neighbours 4 O at 1.93–2.02 Å
Li ×1 at 0.3941 0.7072 0.2171; neighbours 4 O at 1.90–1.99 Å
Li ×1 at 0.1079 0.2984 0.2859; neighbours 4 O at 1.96–2.11 Å
Li ×1 at 0.1508 0.1860 0.4611; neighbours 4 O at 1.94–2.26 Å
Li ×1 at 0.9068 0.6833 0.7248; neighbours 4 O at 1.89–2.02 Å
Li ×1 at 0.5862 0.3229 0.7775; neighbours 4 O at 1.98–2.05 Å
Li ×1 at 0.6564 0.1885 0.9682; neighbours 4 O at 1.95–2.01 Å
Ti ×1 at 0.8517 0.2825 0.1279; neighbours 6 O at 1.84–2.07 Å, 1 Mn at 2.88 Å
Ti ×1 at 0.0060 0.4937 0.9973; neighbours 6 O at 1.87–2.04 Å, 1 Mn at 2.84 Å
Ti ×1 at 0.8736 0.7733 0.1228; neighbours 6 O at 1.89–2.07 Å, 1 Mn at 2.87 Å
Ti ×1 at 0.8588 0.7911 0.5319; neighbours 4 O at 1.77–1.87 Å
Ti ×1 at 0.1211 0.7630 0.8735; neighbours 6 O at 1.92–2.06 Å, 1 Mn at 2.90 Å
Mn ×1 at 0.3685 0.2599 0.1255; neighbours 6 O at 1.94–2.19 Å, 1 Ti at 2.88 Å
Mn ×1 at 0.7578 0.9863 0.2518; neighbours 6 O at 1.92–2.28 Å, 1 Ti at 2.87 Å
Mn ×1 at 0.6218 0.7415 0.3718; neighbours 6 O at 1.90–2.23 Å
Mn ×1 at 0.8880 0.2233 0.6296; neighbours 6 O at 1.90–2.33 Å
Mn ×1 at 0.1352 0.7374 0.3721; neighbours 6 O at 1.82–2.04 Å
Mn ×1 at 0.3867 0.7428 0.6296; neighbours 6 O at 1.89–2.27 Å
Mn ×1 at 0.6249 0.2488 0.3712; neighbours 6 O at 1.92–2.29 Å
Mn ×1 at 0.3748 0.2393 0.6285; neighbours 6 O at 1.92–2.21 Å
Mn ×1 at 0.5002 0.4935 0.4945; neighbours 6 O at 1.90–2.28 Å
Mn ×1 at 0.2490 0.0066 0.7513; neighbours 6 O at 1.89–1.97 Å
Mn ×1 at 0.6200 0.7614 0.8753; neighbours 6 O at 1.91–2.23 Å, 1 Ti at 2.90 Å
Mn ×1 at 0.1202 0.2575 0.8735; neighbours 6 O at 1.88–2.19 Å, 1 Ti at 2.84 Å
O ×1 at 0.7173 0.6110 0.0669; neighbours 3 Ti at 1.95–2.04 Å, 1 Li at 2.02 Å
O ×1 at 0.1663 0.1761 0.0647; neighbours 1 Mn at 1.94 Å, 2 Ti at 1.96–2.07 Å, 1 Li at 2.02 Å
O ×1 at 0.1490 0.6395 0.0616; neighbours 2 Ti at 1.89–2.00 Å, 1 Li at 1.96 Å, 1 Mn at 2.19 Å
O ×1 at 0.9319 0.0815 0.3179; neighbours 3 Mn at 1.93–1.96 Å, 1 Li at 2.04 Å
O ×1 at 0.0499 0.4021 0.1772; neighbours 2 Ti at 1.94–2.07 Å, 1 Mn at 1.95 Å, 1 Li at 2.11 Å
O ×1 at 0.5938 0.8830 0.1868; neighbours 2 Mn at 1.92–2.16 Å, 1 Ti at 1.93 Å, 1 Li at 1.95 Å
O ×1 at 0.6867 0.1258 0.0726; neighbours 2 Ti at 1.96–2.02 Å, 1 Mn at 1.96 Å, 1 Li at 2.01 Å
O ×1 at 0.4069 0.6229 0.3149; neighbours 3 Mn at 1.82–2.11 Å, 1 Li at 1.90 Å
O ×1 at 0.5622 0.3725 0.1801; neighbours 1 Ti at 1.84 Å, 2 Mn at 1.94–2.28 Å, 1 Li at 1.97 Å
O ×1 at 0.0215 0.9196 0.1807; neighbours 2 Ti at 1.94–2.02 Å, 1 Mn at 1.98 Å, 1 Li at 1.99 Å
O ×1 at 0.3194 0.8511 0.4269; neighbours 3 Mn at 1.91–2.13 Å, 1 Li at 1.94 Å
O ×1 at 0.7704 0.3964 0.4307; neighbours 3 Mn at 1.90–2.00 Å, 1 Li at 1.99 Å
O ×1 at 0.9345 0.6306 0.3229; neighbours 3 Mn at 1.89–2.15 Å, 1 Li at 1.96 Å
O ×1 at 0.4869 0.0861 0.3178; neighbours 3 Mn at 1.92–1.96 Å, 1 Li at 1.99 Å
O ×1 at 0.8419 0.8562 0.4401; neighbours 1 Ti at 1.77 Å, 3 Mn at 2.04–2.29 Å
O ×1 at 0.6661 0.6230 0.5593; neighbours 1 Ti at 1.87 Å, 3 Mn at 2.02–2.33 Å
O ×1 at 0.3279 0.3949 0.4310; neighbours 3 Mn at 1.91–1.99 Å, 1 Li at 2.00 Å
O ×1 at 0.2057 0.0952 0.5777; neighbours 3 Mn at 1.93–1.97 Å, 1 Li at 2.26 Å
O ×1 at 0.0508 0.3312 0.6921; neighbours 3 Mn at 1.90–2.12 Å, 1 Li at 2.02 Å
O ×1 at 0.5317 0.9199 0.6917; neighbours 3 Mn at 1.90–2.12 Å, 1 Li at 1.99 Å
O ×1 at 0.7221 0.1050 0.5643; neighbours 1 Ti at 1.83 Å, 3 Mn at 1.99–2.28 Å
O ×1 at 0.2116 0.5757 0.5606; neighbours 1 Ti at 1.86 Å, 3 Mn at 2.00–2.27 Å
O ×1 at 0.4195 0.6745 0.8134; neighbours 2 Mn at 1.96 Å, 1 Ti at 1.97 Å, 1 Li at 2.04 Å
O ×1 at 0.9683 0.1016 0.8174; neighbours 1 Ti at 1.94 Å, 2 Mn at 1.97 Å, 1 Li at 2.05 Å
O ×1 at 0.3183 0.8633 0.9296; neighbours 2 Mn at 1.91–2.19 Å, 1 Ti at 1.93 Å, 1 Li at 1.93 Å
O ×1 at 0.5558 0.3839 0.6726; neighbours 3 Mn at 1.92–1.94 Å, 1 Li at 2.02 Å
O ×1 at 0.3923 0.1392 0.8116; neighbours 3 Mn at 1.88–2.19 Å, 1 Li at 1.98 Å
O ×1 at 0.1123 0.8571 0.6918; neighbours 3 Mn at 1.89–2.13 Å, 1 Li at 1.98 Å
O ×1 at 0.9264 0.6479 0.8228; neighbours 1 Li at 1.89 Å, 2 Mn at 1.91–2.13 Å, 1 Ti at 1.92 Å
O ×1 at 0.8464 0.3745 0.9392; neighbours 1 Ti at 1.87 Å, 2 Mn at 1.94–2.23 Å, 1 Li at 1.95 Å
O ×1 at 0.2779 0.4048 0.9328; neighbours 2 Ti at 1.91–2.06 Å, 1 Mn at 2.00 Å, 1 Li at 2.01 Å
O ×1 at 0.8297 0.8400 0.9375; neighbours 1 Mn at 1.97 Å, 1 Li at 1.98 Å, 2 Ti at 1.99 Å
Volume 582.3 Å³ per formula unit, formation energy -13070 kJ/mol

Li2MnTi3O8
Space group R-3c (No. 167), 84 atoms in the conventional cell
Cell: a = 5.899 Å, c = 30.139 Å
Li ×12 at 0.0000 0.0000 0.3102; neighbours 4 O at 1.97–2.17 Å
Ti ×18 at 0.3333 0.2038 0.4167; neighbours 6 O at 1.83–2.11 Å
Mn ×6 at 0.6667 0.3333 0.3333; neighbours 6 O at 2.14 Å
O ×12 at 0.0000 0.0000 0.3823; neighbours 3 Ti at 2.00 Å, 1 Li at 2.17 Å
O ×36 at 0.1517 0.3102 0.4523; neighbours 2 Ti at 1.83–2.11 Å, 1 Li at 1.97 Å, 1 Mn at 2.14 Å
Volume 151.4 Å³ per formula unit, formation energy -3945 kJ/mol